# Crystal structures (calculated, ±0.05 eV per atom)

### Sr5Pt2N6
Space group C2/c (No. 15), 52 atoms in the conventional cell
Cell: a = 10.401 Å, b = 7.247 Å, c = 12.596 Å, β = 105.07 °
Sr ×8 at 0.0608 0.7461 0.0003; neighbours 6 N at 2.64–2.88 Å
Sr ×8 at 0.6652 0.3752 0.7288; neighbours 6 N at 2.55–3.23 Å
Sr ×4 at 0.0000 0.3799 0.7500; neighbours 6 N at 2.61–2.83 Å
Pt ×8 at 0.2641 0.5583 0.5448; neighbours 3 N at 1.91–1.93 Å
N ×8 at 0.4478 0.5520 0.6249; neighbours 1 Pt at 1.92 Å, 5 Sr at 2.63–2.83 Å
N ×8 at 0.1344 0.5475 0.6304; neighbours 1 Pt at 1.93 Å, 5 Sr at 2.61–2.68 Å
N ×8 at 0.7882 0.5307 0.6025; neighbours 1 Pt at 1.91 Å, 5 Sr at 2.55–3.23 Å
Volume 229.2 Å³ per formula unit, formation energy -3.41 eV per formula unit

### Cu2Cr3TaS8
Space group P2_1 (No. 4), 28 atoms in the conventional cell
Cell: a = 3.466 Å, b = 12.914 Å, c = 11.061 Å, β = 90.47 °
Ta ×2 at 0.2521 0.1048 0.7002; neighbours 6 S at 2.35–2.51 Å
Cr ×2 at 0.7508 0.8757 0.8140; neighbours 6 S at 2.38–2.45 Å
Cr ×2 at 0.2522 0.5852 0.6782; neighbours 6 S at 2.35–2.60 Å
Cr ×2 at 0.7508 0.3916 0.8337; neighbours 6 S at 2.34–2.42 Å
Cu ×2 at 0.2533 0.4652 0.4733; neighbours 5 S at 2.34–2.49 Å
Cu ×2 at 0.1614 0.6769 0.9073; neighbours 4 S at 2.20–2.87 Å
S ×2 at 0.7530 0.7019 0.7290; neighbours 3 Cr at 2.36–2.43 Å, 2 Cu at 2.44–2.87 Å
S ×2 at 0.2485 0.2730 0.7814; neighbours 1 Ta at 2.35 Å, 2 Cr at 2.38 Å
S ×2 at 0.2451 0.9129 0.6645; neighbours 2 Cu at 2.39–2.42 Å, 2 Cr at 2.44 Å, 1 Ta at 2.51 Å
S ×2 at 0.7538 0.0601 0.8486; neighbours 1 Cr at 2.41 Å, 2 Ta at 2.45 Å
S ×2 at 0.7496 0.4590 0.6326; neighbours 3 Cr at 2.39–2.44 Å, 2 Cu at 2.45–2.49 Å
S ×2 at 0.2499 0.5096 0.8717; neighbours 1 Cu at 2.22 Å, 3 Cr at 2.34 Å
S ×2 at 0.7456 0.1455 0.5463; neighbours 1 Cu at 2.34 Å, 2 Ta at 2.48 Å, 1 Cr at 2.60 Å
S ×2 at 0.2521 0.8400 0.9558; neighbours 1 Cu at 2.20 Å, 3 Cr at 2.38–2.42 Å
Volume 247.6 Å³ per formula unit, formation energy -10.37 eV per formula unit

### Li5La3Sb2O12
Space group P1 (No. 1), 88 atoms in the conventional cell
Cell: a = 11.027 Å, b = 11.078 Å, c = 11.107 Å, α = 109.98 °, β = 109.21 °, γ = 108.97 °
Li: neighbours 4 to 5 O at 1.80–2.49 Å
La: neighbours 8 O at 2.39–2.85 Å
Sb: neighbours 6 O at 1.96–2.06 Å
O: neighbours 1 to 3 Li at 1.80–2.49 Å, 1 Sb at 1.96–2.06 Å, 2 La at 2.39–2.85 Å
Volume 261.9 Å³ per formula unit, formation energy -58.95 eV per formula unit

### LiDyS2
Space group I4_1/amd (No. 141), 16 atoms in the conventional cell, origin choice 2
Cell: a = 5.401 Å, c = 11.087 Å
Li ×4 at 0.5000 0.7500 0.8750; neighbours 6 S at 2.70–2.83 Å
Dy ×4 at 0.5000 0.2500 0.6250; neighbours 6 S at 2.70 Å
S ×8 at 0.5000 0.2500 0.8696; neighbours 3 Li at 2.70–2.83 Å, 3 Dy at 2.70 Å
Volume 80.9 Å³ per formula unit, formation energy -8.45 eV per formula unit
Same arrangement of atoms: AgYbS2, AgErSe2, LiMnO2, LiGdSe2